Crystal structures (computed, from a machine-learned potential, ±0.03 eV/atom)

Li3FeP2O8
Space group C2/c (No. 15), 56 atoms in the conventional cell
Cell: a = 9.007 Å, b = 4.620 Å, c = 13.243 Å, β = 99.10 °
Li ×4 at 0.5000 0.4521 0.7500; neighbours 4 O at 1.98–2.00 Å
Li ×8 at 0.1689 0.4673 0.6581; neighbours 4 O at 1.98–2.15 Å
Fe ×4 at 0.5000 0.5000 0.5000; neighbours 6 O at 1.91–2.14 Å
P ×8 at 0.1576 0.4799 0.8851; neighbours 4 O at 1.52–1.56 Å
O ×8 at 0.0400 0.2310 0.8665; neighbours 1 P at 1.56 Å, 2 Li at 2.00–2.15 Å, 1 Fe at 2.14 Å
O ×8 at 0.1124 0.6691 0.9694; neighbours 1 P at 1.52 Å, 1 Fe at 1.91 Å
O ×8 at 0.1617 0.6640 0.7899; neighbours 1 P at 1.53 Å, 3 Li at 1.98–2.11 Å
O ×8 at 0.1857 0.8423 0.5845; neighbours 1 P at 1.54 Å, 1 Fe at 2.00 Å, 1 Li at 2.00 Å
Volume 136.0 Å³ per formula unit, formation energy -2.479 eV/atom

Li3Fe2P3O12
Space group P2_1/c (No. 14), 80 atoms in the conventional cell
Cell: a = 8.591 Å, b = 8.612 Å, c = 14.757 Å, β = 125.42 °
Li ×4 at 0.3448 0.9350 0.2878; neighbours 5 O at 1.94–2.22 Å
Li ×4 at 0.6173 0.7691 0.3146; neighbours 4 O at 1.86–2.01 Å
Li ×4 at 0.9619 0.7710 0.1814; neighbours 4 O at 1.91–1.97 Å
Fe ×4 at 0.3663 0.9600 0.1067; neighbours 6 O at 1.89–2.16 Å
Fe ×4 at 0.1336 0.9567 0.3893; neighbours 6 O at 1.88–2.08 Å
P ×4 at 0.5428 0.7446 0.9967; neighbours 4 O at 1.52–1.54 Å
P ×4 at 0.2528 0.6099 0.1483; neighbours 4 O at 1.52–1.55 Å
P ×4 at 0.9600 0.5996 0.3529; neighbours 4 O at 1.51–1.54 Å
O ×4 at 0.3413 0.7744 0.1862; neighbours 1 P at 1.55 Å, 2 Li at 2.00–2.03 Å, 1 Fe at 2.07 Å
O ×4 at 0.9885 0.7596 0.3202; neighbours 1 P at 1.53 Å, 1 Li at 1.93 Å, 1 Fe at 2.00 Å
O ×4 at 0.5634 0.6636 0.4149; neighbours 1 P at 1.54 Å, 1 Fe at 1.94 Å, 1 Li at 2.01 Å
O ×4 at 0.7325 0.6603 0.0767; neighbours 1 P at 1.53 Å, 1 Li at 1.91 Å, 1 Fe at 2.00 Å
O ×4 at 0.5078 0.8477 0.0666; neighbours 1 P at 1.52 Å, 1 Fe at 1.90 Å
O ×4 at 0.3793 0.8694 0.4239; neighbours 1 P at 1.53 Å, 1 Li at 1.94 Å, 1 Fe at 2.01 Å
O ×4 at 0.1234 0.5551 0.4692; neighbours 1 P at 1.51 Å, 1 Fe at 1.89 Å
O ×4 at 0.1776 0.5861 0.0276; neighbours 1 P at 1.52 Å, 1 Fe at 1.88 Å
O ×4 at 0.5910 0.9868 0.2814; neighbours 1 P at 1.54 Å, 2 Li at 1.92–2.22 Å, 1 Fe at 2.16 Å
O ×4 at 0.0642 0.9748 0.2294; neighbours 1 P at 1.54 Å, 2 Li at 1.91–2.06 Å, 1 Fe at 2.08 Å
O ×4 at 0.7669 0.5970 0.3378; neighbours 1 P at 1.54 Å, 2 Li at 1.86–2.06 Å, 1 Fe at 2.11 Å
O ×4 at 0.0930 0.5974 0.1644; neighbours 1 P at 1.53 Å, 1 Li at 1.97 Å, 1 Fe at 2.02 Å
Volume 222.4 Å³ per formula unit, formation energy -2.417 eV/atom

LiFeP2O7
Space group P2_1/c (No. 14), 44 atoms in the conventional cell
Cell: a = 7.374 Å, b = 6.085 Å, c = 12.373 Å, β = 116.95 °
Li ×4 at 0.6752 0.1081 0.5507; neighbours 4 O at 1.88–2.19 Å
Fe ×4 at 0.7945 0.3725 0.7704; neighbours 5 O at 1.90–1.97 Å
P ×4 at 0.3098 0.1152 0.2133; neighbours 4 O at 1.51–1.59 Å
P ×4 at 0.7737 0.6435 0.5409; neighbours 4 O at 1.49–1.60 Å
O ×4 at 0.5922 0.7849 0.5115; neighbours 1 P at 1.49 Å, 2 Li at 1.88–2.05 Å
O ×4 at 0.8130 0.6782 0.8043; neighbours 1 P at 1.51 Å, 1 Fe at 1.90 Å
O ×4 at 0.2463 0.0261 0.0801; neighbours 2 P at 1.59 Å
O ×4 at 0.7576 0.0599 0.7248; neighbours 1 P at 1.52 Å, 1 Fe at 1.97 Å, 1 Li at 1.98 Å
O ×4 at 0.0380 0.2904 0.9103; neighbours 1 P at 1.53 Å, 1 Fe at 1.91 Å
O ×4 at 0.4625 0.6469 0.2225; neighbours 1 P at 1.51 Å, 1 Fe at 1.94 Å
O ×4 at 0.7943 0.4373 0.6170; neighbours 1 P at 1.53 Å, 1 Fe at 1.94 Å, 1 Li at 2.19 Å
Volume 123.7 Å³ per formula unit, formation energy -2.359 eV/atom

LiFeP4O13
Space group P1 (No. 1), 76 atoms in the conventional cell
Cell: a = 8.615 Å, b = 9.968 Å, c = 12.775 Å, α = 82.41 °, β = 79.06 °, γ = 68.06 °
Li: neighbours 4 to 5 O at 1.80–2.37 Å
Fe: neighbours 6 O at 1.89–2.09 Å
P: neighbours 4 O at 1.45–1.62 Å
O: neighbours 1 to 2 P at 1.45–1.62 Å, 0 to 2 Li at 1.80–2.37 Å, 0 to 1 Fe at 1.89–2.09 Å
Volume 249.2 Å³ per formula unit, formation energy -2.067 eV/atom

LiFe2P2O8
Space group Pc (No. 7), 26 atoms in the conventional cell
Cell: a = 7.683 Å, b = 5.319 Å, c = 8.262 Å, β = 104.97 °
Li ×2 at 0.6436 0.3254 0.6111; neighbours 4 O at 1.91–2.00 Å
Fe ×2 at 0.0585 0.3406 0.9626; neighbours 5 O at 1.87–2.16 Å
Fe ×2 at 0.5006 0.8281 0.7257; neighbours 4 O at 1.96–2.02 Å
P ×2 at 0.7521 0.1717 0.9872; neighbours 4 O at 1.53–1.56 Å
P ×2 at 0.2516 0.3210 0.6679; neighbours 4 O at 1.52–1.56 Å
O ×2 at 0.0909 0.6923 0.0114; neighbours 1 P at 1.54 Å, 1 Fe at 1.92 Å
O ×2 at 0.6727 0.9088 0.9404; neighbours 1 P at 1.53 Å, 1 Li at 1.94 Å, 1 Fe at 1.97 Å
O ×2 at 0.2002 0.2285 0.8241; neighbours 1 P at 1.52 Å, 1 Fe at 1.87 Å
O ×2 at 0.7947 0.3071 0.8350; neighbours 1 P at 1.56 Å, 1 Li at 1.92 Å, 1 Fe at 2.04 Å
O ×2 at 0.2874 0.6104 0.6757; neighbours 1 P at 1.56 Å, 2 Fe at 1.96–2.16 Å
O ×2 at 0.4170 0.1790 0.6489; neighbours 1 P at 1.52 Å, 1 Li at 2.00 Å, 1 Fe at 2.02 Å
O ×2 at 0.6210 0.6752 0.5594; neighbours 1 P at 1.53 Å, 1 Li at 1.91 Å, 1 Fe at 2.02 Å
O ×2 at 0.9406 0.8367 0.6096; neighbours 1 P at 1.54 Å, 1 Fe at 1.94 Å
Volume 163.1 Å³ per formula unit, formation energy -2.212 eV/atom

Li2Fe3P4O14
Space group P2_1/c (No. 14), 46 atoms in the conventional cell
Cell: a = 7.280 Å, b = 7.256 Å, c = 11.064 Å, β = 119.69 °
Li ×4 at 0.6847 0.5935 0.2352; neighbours 5 O at 1.85–2.15 Å
Fe ×4 at 0.7084 0.8235 0.5047; neighbours 5 O at 1.96–2.17 Å
Fe ×2 at 0.0000 0.0000 0.0000; neighbours 6 O at 2.05–2.22 Å
P ×4 at 0.8796 0.2349 0.6969; neighbours 4 O at 1.51–1.59 Å
P ×4 at 0.5570 0.5320 0.6774; neighbours 4 O at 1.50–1.57 Å
O ×4 at 0.3905 0.4530 0.1729; neighbours 1 P at 1.51 Å, 1 Fe at 1.96 Å, 1 Li at 2.15 Å
O ×4 at 0.7147 0.1046 0.1666; neighbours 2 P at 1.57–1.59 Å
O ×4 at 0.6621 0.9412 0.9029; neighbours 1 P at 1.54 Å, 1 Li at 1.96 Å, 2 Fe at 2.17–2.18 Å
O ×4 at 0.5726 0.7102 0.6141; neighbours 1 P at 1.50 Å, 1 Li at 1.85 Å, 1 Fe at 2.08 Å
O ×4 at 0.0017 0.2108 0.8553; neighbours 1 P at 1.53 Å, 2 Fe at 2.07–2.22 Å
O ×4 at 0.0163 0.1956 0.1388; neighbours 1 P at 1.51 Å, 1 Fe at 2.05 Å, 1 Li at 2.06 Å
O ×4 at 0.2467 0.9356 0.3737; neighbours 1 P at 1.51 Å, 1 Li at 1.90 Å, 1 Fe at 2.13 Å
Volume 253.9 Å³ per formula unit, formation energy -2.319 eV/atom

LiFePO4
Space group Pccn (No. 56), 56 atoms in the conventional cell
Cell: a = 6.399 Å, b = 7.251 Å, c = 13.254 Å
Li ×8 at 0.9792 0.6747 0.5035; neighbours 4 O at 1.91–1.98 Å
Fe ×4 at 0.7500 0.7500 0.2217; neighbours 6 O at 2.03–2.56 Å
Fe ×4 at 0.2500 0.7500 0.3140; neighbours 4 O at 1.97–2.02 Å
P ×8 at 0.3730 0.5097 0.6239; neighbours 4 O at 1.51–1.57 Å
O ×8 at 0.2869 0.5192 0.0407; neighbours 1 P at 1.51 Å, 2 Li at 1.94–1.96 Å
O ×8 at 0.7709 0.4842 0.7685; neighbours 1 P at 1.57 Å, 2 Fe at 2.02 Å
O ×8 at 0.9679 0.6662 0.1183; neighbours 1 P at 1.53 Å, 1 Li at 1.91 Å, 1 Fe at 2.05 Å
O ×8 at 0.5198 0.6838 0.3757; neighbours 1 P at 1.56 Å, 2 Fe at 1.97–2.56 Å, 1 Li at 1.98 Å
Volume 76.9 Å³ per formula unit, formation energy -2.321 eV/atom

LiFePO4
Space group Pna2_1 (No. 33), 28 atoms in the conventional cell
Cell: a = 7.986 Å, b = 8.304 Å, c = 4.651 Å
Li ×4 at 0.1064 0.9986 0.0620; neighbours 4 O at 1.82–1.94 Å
Fe ×4 at 0.5640 0.8485 0.9635; neighbours 5 O at 2.00–2.51 Å
P ×4 at 0.2387 0.8239 0.5497; neighbours 4 O at 1.52–1.57 Å
O ×4 at 0.0936 0.9113 0.6930; neighbours 1 P at 1.52 Å, 2 Li at 1.87 Å, 1 Fe at 2.51 Å
O ×4 at 0.0942 0.4169 0.1134; neighbours 1 P at 1.57 Å, 2 Fe at 2.08–2.14 Å
O ×4 at 0.2074 0.8061 0.2249; neighbours 1 P at 1.54 Å, 1 Li at 1.94 Å, 1 Fe at 2.11 Å
O ×4 at 0.2536 0.6571 0.6838; neighbours 1 P at 1.52 Å, 1 Li at 1.82 Å, 1 Fe at 2.00 Å
Volume 77.1 Å³ per formula unit, formation energy -2.285 eV/atom

---

Crystal structures (±0.05 eV per atom)

### Fe3P2O12
Space group Pc (No. 7), 34 atoms in the conventional cell
Cell: a = 8.185 Å, b = 4.394 Å, c = 10.425 Å, β = 105.03 °
Fe ×2 at 0.9953 0.2444 0.4947
Fe ×2 at 0.6393 0.1507 0.3064
Fe ×2 at 0.3329 0.6622 0.1819
P ×2 at 0.7653 0.2282 0.0557
P ×2 at 0.2344 0.7306 0.4442
O ×2 at 0.8061 0.4969 0.4753
O ×2 at 0.1945 0.9929 0.0253
O ×2 at 0.9191 0.0160 0.1092
O ×2 at 0.0802 0.5242 0.3902
O ×2 at 0.7105 0.3610 0.1737
O ×2 at 0.2931 0.8635 0.3290
O ×2 at 0.6222 0.9500 0.4619
O ×2 at 0.3769 0.4498 0.0393
O ×2 at 0.8812 0.0472 0.3615
O ×2 at 0.1265 0.5333 0.1421
O ×2 at 0.5472 0.8736 0.2019
O ×2 at 0.4753 0.3736 0.3077
Volume 181.1 Å³ per formula unit, formation energy -25.53 eV per formula unit

### SrLaB12
Space group P4/mmm (No. 123), 14 atoms in the conventional cell
Cell: a = 4.154 Å, c = 8.315 Å
Sr ×1 at 0.5000 0.5000 0.5000
La ×1 at 0.5000 0.5000 0.0000
B ×8 at 0.7012 0.0000 0.2493
B ×2 at 0.0000 0.0000 0.3988
B ×2 at 0.0000 0.0000 0.8999
Volume 143.5 Å³ per formula unit, formation energy -7.46 eV per formula unit
Same arrangement of atoms: CaSmB12, SrSmB12, SmYB12

### LiCoPt3O6
Space group Pm (No. 6), 11 atoms in the conventional cell
Cell: a = 6.161 Å, b = 3.101 Å, c = 6.447 Å, β = 106.16 °
Li ×1 at 0.6951 0.5000 0.7102
Co ×1 at 0.4401 0.0000 0.4390
Pt ×1 at 0.0129 0.0000 0.0110
Pt ×1 at 0.5121 0.5000 0.0170
Pt ×1 at 0.0084 0.5000 0.5061
O ×1 at 0.9591 0.0000 0.6889
O ×1 at 0.0629 0.0000 0.3295
O ×1 at 0.6759 0.0000 0.9215
O ×1 at 0.3483 0.0000 0.1042
O ×1 at 0.3501 0.5000 0.6065
O ×1 at 0.6643 0.5000 0.3955
Volume 118.3 Å³ per formula unit, formation energy -8.38 eV per formula unit